## Crystal structures (calculated, ±0.07 eV per atom)

### Ba2Bi3
Space group Immm (No. 71), 10 atoms in the conventional cell
Cell: a = 4.776 Å, b = 7.907 Å, c = 9.958 Å
Ba ×4 at 0.5000 0.5000 0.2237
Bi ×4 at 0.0000 0.2961 0.0000
Bi ×2 at 0.5000 0.0000 0.0000
Volume 188.1 Å³ per formula unit, formation energy -4.77 eV per formula unit

### PrAgSi
Space group P-6m2 (No. 187), 3 atoms in the conventional cell
Cell: a = 4.390 Å, c = 3.952 Å
Pr ×1 at 0.3333 0.6667 0.5000
Si ×1 at 0.6667 0.3333 0.0000
Ag ×1 at 0.0000 0.0000 0.0000
Volume 66.0 Å³ per formula unit, formation energy -1.55 eV per formula unit
Same arrangement of atoms: LaCuSn, LuCuGe, SmNiSb, TbCuGe

### EuInGe
Space group Pnma (No. 62), 12 atoms in the conventional cell
Cell: a = 4.902 Å, b = 3.966 Å, c = 15.843 Å
Eu ×4 at 0.0206 0.7500 0.6124
In ×4 at 0.5017 0.7500 0.2928
Ge ×4 at 0.4139 0.7500 0.4595
Volume 77.0 Å³ per formula unit, formation energy -1.72 eV per formula unit

### Sr6Bi2O11
Space group P4/nmm (No. 129), 38 atoms in the conventional cell, origin choice 2
Cell: a = 8.574 Å, c = 8.897 Å
Sr ×8 at 0.0215 0.0215 0.7883
Sr ×2 at 0.2500 0.7500 0.5000
Sr ×2 at 0.2500 0.2500 0.0604
Bi ×2 at 0.7500 0.2500 0.0000
Bi ×2 at 0.2500 0.2500 0.5383
O ×8 at 0.0061 0.7500 0.0155
O ×8 at 0.0216 0.2500 0.6066
O ×4 at 0.2500 0.7500 0.2281
O ×2 at 0.2500 0.2500 0.3141
Volume 327.0 Å³ per formula unit, formation energy -43.60 eV per formula unit

### H5N2Cl
Space group C2 (No. 5), 64 atoms in the conventional cell
Cell: a = 19.720 Å, b = 2.436 Å, c = 16.266 Å, β = 127.29 °
H ×4 at 0.6799 0.9559 0.1217
H ×4 at 0.5582 0.7058 0.3784
H ×4 at 0.5526 0.0145 0.8709
H ×4 at 0.1819 0.2646 0.6293
H ×4 at 0.6635 0.9868 0.9650
H ×4 at 0.1985 0.2371 0.5350
H ×4 at 0.6163 0.9953 0.8304
H ×4 at 0.2859 0.2457 0.6695
H ×4 at 0.2189 0.9518 0.8196
H ×4 at 0.3995 0.7014 0.6805
N ×4 at 0.7244 0.9526 0.1081
N ×4 at 0.6163 0.7026 0.3919
N ×4 at 0.6112 0.9912 0.8886
N ×4 at 0.2228 0.2412 0.6115
Cl ×4 at 0.0812 0.4816 0.6594
Cl ×4 at 0.4218 0.2336 0.8406
Volume 77.7 Å³ per formula unit, formation energy 0.22 eV per formula unit

### Li3MnCPO7
Space group P1 (No. 1), 52 atoms in the conventional cell
Cell: a = 6.410 Å, b = 8.625 Å, c = 9.619 Å, α = 97.25 °, β = 90.45 °, γ = 90.72 °
Li ×1 at 0.6411 0.0833 0.5798
Li ×1 at 0.6119 0.0757 0.0758
Li ×1 at 0.5136 0.2810 0.8473
Li ×1 at 0.0163 0.2764 0.3907
Li ×1 at 0.5226 0.2658 0.3687
Li ×1 at 0.2849 0.3894 0.6036
Li ×1 at 0.5070 0.7199 0.6213
Li ×1 at 0.0469 0.7164 0.6339
Li ×1 at 0.4593 0.7514 0.1579
Li ×1 at 0.0299 0.7213 0.1407
Li ×1 at 0.1178 0.9208 0.9205
Li ×1 at 0.1408 0.9202 0.4193
Mn ×1 at 0.9982 0.2644 0.8298
Mn ×1 at 0.2624 0.3416 0.1128
Mn ×1 at 0.7509 0.6660 0.9019
Mn ×1 at 0.7762 0.6341 0.3714
P ×1 at 0.7693 0.4115 0.6322
P ×1 at 0.7752 0.3891 0.1261
P ×1 at 0.2674 0.6051 0.8731
P ×1 at 0.2700 0.5927 0.3679
C ×1 at 0.2548 0.0252 0.6790
C ×1 at 0.2384 0.0374 0.1768
C ×1 at 0.7408 0.9649 0.8250
C ×1 at 0.7441 0.9650 0.3193
O ×1 at 0.3503 0.0007 0.5628
O ×1 at 0.7339 0.1005 0.7811
O ×1 at 0.2939 0.0511 0.0504
O ×1 at 0.2764 0.1591 0.7575
O ×1 at 0.6407 0.0724 0.2723
O ×1 at 0.2141 0.1634 0.2615
O ×1 at 0.9752 0.3237 0.6041
O ×1 at 0.5864 0.3125 0.5670
O ×1 at 0.9545 0.2951 0.0533
O ×1 at 0.5749 0.3040 0.0669
O ×1 at 0.2517 0.4341 0.9037
O ×1 at 0.7433 0.4313 0.7954
O ×1 at 0.2626 0.4291 0.4102
O ×1 at 0.7872 0.3903 0.2872
O ×1 at 0.2907 0.6029 0.7141
O ×1 at 0.7797 0.5749 0.5870
O ×1 at 0.2575 0.5785 0.2059
O ×1 at 0.7845 0.5600 0.1006
O ×1 at 0.0705 0.6964 0.9240
O ×1 at 0.4472 0.6914 0.9555
O ×1 at 0.4694 0.6810 0.4189
O ×1 at 0.0864 0.6933 0.4277
O ×1 at 0.6905 0.8411 0.7453
O ×1 at 0.1353 0.9217 0.7213
O ×1 at 0.7487 0.8273 0.2462
O ×1 at 0.8012 0.9528 0.9512
O ×1 at 0.2120 0.9029 0.2171
O ×1 at 0.8418 0.9899 0.4370
Volume 131.9 Å³ per formula unit, formation energy -30.33 eV per formula unit

### U2Ru3Si5
Space group C2/c (No. 15), 40 atoms in the conventional cell
Cell: a = 11.066 Å, b = 11.739 Å, c = 5.682 Å, β = 119.20 °
U ×8 at 0.7319 0.1354 0.2383
Si ×8 at 0.1643 0.9015 0.1656
Si ×4 at 0.5000 0.7053 0.2500
Si ×4 at 0.5000 0.0130 0.2500
Si ×4 at 0.5000 0.2786 0.2500
Ru ×8 at 0.4007 0.8559 0.3668
Ru ×4 at 0.5000 0.5003 0.2500
Volume 161.1 Å³ per formula unit, formation energy -6.90 eV per formula unit

### OsF5
Space group P2_1/c (No. 14), 48 atoms in the conventional cell
Cell: a = 5.375 Å, b = 9.849 Å, c = 12.336 Å, β = 99.07 °
Os ×4 at 0.4972 0.2562 0.5027
Os ×4 at 0.8109 0.0013 0.7027
F ×4 at 0.7039 0.0911 0.5558
F ×4 at 0.5943 0.3331 0.6371
F ×4 at 0.8931 0.9117 0.8324
F ×4 at 0.9945 0.1514 0.7492
F ×4 at 0.3055 0.4006 0.4492
F ×4 at 0.4038 0.1578 0.3588
F ×4 at 0.2259 0.1689 0.5481
F ×4 at 0.0759 0.9230 0.6463
F ×4 at 0.5235 0.0748 0.7446
F ×4 at 0.7764 0.3241 0.4510
Volume 80.6 Å³ per formula unit, formation energy -10.03 eV per formula unit